Crystal structure (calculated, from a machine-learned potential, ±3 kJ/mol per atom)

K2Na4Fe2O5
Space group P4_2/mnm (No. 136), 26 atoms in the conventional cell
Cell: a = 6.349 Å, c = 10.349 Å
K ×4 at 0.3103 0.6897 0.0000; neighbours 5 O at 2.79–3.05 Å
Na ×4 at 0.0000 0.0000 0.2227; neighbours 5 O at 2.23–2.67 Å
Na ×4 at 0.0000 0.5000 0.2500; neighbours 4 O at 2.45 Å
Fe ×4 at 0.7915 0.7915 0.0000; neighbours 3 O at 1.83–1.87 Å
O ×2 at 0.0000 0.0000 0.0000; neighbours 2 Fe at 1.87 Å, 2 Na at 2.30 Å, 2 K at 2.79 Å
O ×8 at 0.2892 0.2892 0.1627; neighbours 1 Fe at 1.83 Å, 4 Na at 2.23–2.67 Å, 2 K at 3.05 Å
Volume 208.6 Å³ per formula unit, formation energy -1920 kJ/mol

Crystal structures (±0.05 eV per atom)

### TlSrO3
Space group Pm-3m (No. 221), 5 atoms in the conventional cell
Cell: a = 4.246 Å
Sr ×1; neighbours 12 O at 3.00 Å
Tl ×1; neighbours 6 O at 2.12 Å
O ×3; neighbours 2 Tl at 2.12 Å, 4 Sr at 3.00 Å
Volume 76.5 Å³ per formula unit, formation energy -6.73 eV per formula unit
Same arrangement of atoms: HgTiO3, RbMnF3, Ba3AsN, SrCuO3

---

### ZnGaO3
Space group Pm (No. 6), 5 atoms in the conventional cell
Cell: a = 3.890 Å, b = 3.267 Å, c = 4.712 Å, β = 104.57 °
Zn ×1; neighbours 6 O at 2.00–2.31 Å
Ga ×1; neighbours 5 O at 1.85–1.98 Å
O ×1; neighbours 2 Ga at 1.91–1.98 Å, 2 Zn at 2.31 Å
O ×1; neighbours 1 Ga at 1.85 Å, 2 Zn at 2.00 Å
O ×1; neighbours 2 Ga at 1.91 Å, 2 Zn at 2.04–2.08 Å
Volume 58.0 Å³ per formula unit, formation energy -7.52 eV per formula unit

---

### CuHPO4
Space group R-3 (No. 148), 126 atoms in the conventional cell
Cell: a = 15.966 Å, c = 6.636 Å
Cu ×18; neighbours 5 O at 1.92–2.36 Å
P ×18; neighbours 4 O at 1.51–1.57 Å
H ×18; neighbours 1 O at 0.98 Å
O ×18; neighbours 1 P at 1.53 Å, 1 Cu at 1.92 Å
O ×18; neighbours 1 H at 0.98 Å, 1 P at 1.57 Å
O ×18; neighbours 1 P at 1.54 Å, 2 Cu at 1.97 Å
O ×18; neighbours 1 P at 1.51 Å, 2 Cu at 1.92–2.36 Å
Volume 81.4 Å³ per formula unit, formation energy -12.47 eV per formula unit

---

### Cu5Ge2
Space group R-3m (No. 166), 21 atoms in the conventional cell
Cell: a = 4.072 Å, c = 19.739 Å
Cu ×6; neighbours 4 Ge at 2.45–2.58 Å, 9 Cu at 2.53–3.01 Å
Cu ×6; neighbours 4 Ge at 2.42–2.51 Å, 7 Cu at 2.52–2.83 Å
Cu ×3; neighbours 8 Cu at 2.52 Å, 6 Ge at 2.87 Å
Ge ×6; neighbours 11 Cu at 2.42–2.87 Å
Volume 94.5 Å³ per formula unit, formation energy 0.25 eV per formula unit

---

### Ca5P3ClO12
Space group P2_1/c (No. 14), 84 atoms in the conventional cell
Cell: a = 9.639 Å, b = 6.720 Å, c = 19.263 Å, β = 119.95 °
Ca ×4; neighbours 6 O at 2.29–3.03 Å, 2 Cl at 2.75–3.31 Å
Ca ×4; neighbours 6 O at 2.29–3.03 Å, 2 Cl at 2.76–3.30 Å
Ca ×4; neighbours 9 O at 2.35–2.97 Å
Ca ×4; neighbours 6 O at 2.29–3.02 Å, 2 Cl at 2.75–3.30 Å
Ca ×4; neighbours 9 O at 2.38–3.00 Å
P ×4; neighbours 4 O at 1.53–1.55 Å
P ×4; neighbours 4 O at 1.53–1.55 Å
P ×4; neighbours 4 O at 1.53–1.55 Å
Cl ×4; neighbours 6 Ca at 2.75–3.31 Å
O ×4; neighbours 1 P at 1.54 Å, 3 Ca at 2.36–2.89 Å
O ×4; neighbours 1 P at 1.53 Å, 3 Ca at 2.38–3.03 Å
O ×4; neighbours 1 P at 1.54 Å, 3 Ca at 2.32–2.62 Å
O ×4; neighbours 1 P at 1.53 Å, 3 Ca at 2.38–3.03 Å
O ×4; neighbours 1 P at 1.55 Å, 3 Ca at 2.29–2.46 Å
O ×4; neighbours 1 P at 1.53 Å, 3 Ca at 2.35–3.02 Å
O ×4; neighbours 1 P at 1.53 Å, 3 Ca at 2.35–3.00 Å
O ×4; neighbours 1 P at 1.54 Å, 3 Ca at 2.31–2.64 Å
O ×4; neighbours 1 P at 1.53 Å, 3 Ca at 2.34–2.97 Å
O ×4; neighbours 1 P at 1.53 Å, 3 Ca at 2.30–2.69 Å
O ×4; neighbours 1 P at 1.55 Å, 3 Ca at 2.29–2.43 Å
O ×4; neighbours 1 P at 1.55 Å, 3 Ca at 2.29–2.49 Å
Volume 270.3 Å³ per formula unit, formation energy -68.57 eV per formula unit

---

### Sc3C4
Space group P4/mnc (No. 128), 70 atoms in the conventional cell
Cell: a = 7.465 Å, c = 15.035 Å
Sc ×16; neighbours 7 C at 2.16–2.67 Å, 10 Sc at 3.14–3.51 Å
Sc ×8; neighbours 7 C at 2.30–2.52 Å, 12 Sc at 3.20–3.68 Å
Sc ×4; neighbours 10 C at 2.18–3.00 Å, 12 Sc at 3.41–3.68 Å
Sc ×2; neighbours 6 C at 2.37–2.40 Å, 12 Sc at 3.14–3.35 Å
C ×8; neighbours 2 C at 1.34 Å, 6 Sc at 2.50–3.00 Å
C ×16; neighbours 1 C at 1.34 Å, 5 Sc at 2.38–2.52 Å
C ×8; neighbours 6 Sc at 2.16–2.40 Å
C ×4; neighbours 1 C at 1.29 Å, 5 Sc at 2.18–2.45 Å
C ×4; neighbours 6 Sc at 2.28–2.37 Å
Volume 83.8 Å³ per formula unit, formation energy -3.76 eV per formula unit